## Polymorphs of MgNb3 (computed, machine-learned potential, ±0.6 kcal/mol)

A) Pm-3m, 72.7 Å³ per formula unit, energy above the lowest 0.0 kcal/mol
   Mg: 12 Nb at 2.95 Å
   Nb: 4 Mg at 2.95 Å, 8 Nb at 2.95 Å
B) Fm-3m, 72.8 Å³ per formula unit, energy above the lowest 1.0 kcal/mol
   Mg: 14 Nb at 2.87–3.31 Å
   Nb: 10 Nb at 2.87–3.31 Å, 4 Mg at 2.87 Å
   Nb: 8 Nb at 2.87 Å, 6 Mg at 3.31 Å

## Polymorphs of MgNb4N4O4 (±8 kJ/mol)

A) P1, 168.7 Å³ per formula unit, energy above the lowest 0.0 kJ/mol
   Mg: 4 O at 1.98–2.00 Å, 1 N at 2.12 Å
   Nb: 2 to 3 O at 1.90–2.66 Å, 3 to 4 N at 1.88–2.31 Å, 0 to 1 Nb at 2.77 Å
   N: 3 to 4 Nb at 1.88–2.31 Å, 0 to 1 Mg at 2.12 Å
   O: 2 to 3 Nb at 1.90–2.66 Å, 0 to 2 Mg at 1.98–2.00 Å

B) P-1, 135.6 Å³ per formula unit, energy above the lowest 56.3 kJ/mol
   Mg: 4 O at 1.93–1.97 Å, 2 N at 2.35 Å
   Nb: 4 N at 1.99–2.23 Å, 3 O at 1.99–2.51 Å
   N: 4 Nb at 1.99–2.23 Å, 0 to 1 Mg at 2.35 Å
   O: 1 Mg at 1.93–1.97 Å, 3 Nb at 1.99–2.51 Å

C) P1, 154.3 Å³ per formula unit, energy above the lowest 69.1 kJ/mol
   Mg: 4 O at 2.03–2.26 Å, 2 N at 2.38–2.48 Å
   Nb: 3 to 4 N at 1.91–2.23 Å, 2 to 3 O at 1.90–2.41 Å, 0 to 1 Nb at 2.83 Å
   N: 3 to 4 Nb at 1.91–2.23 Å, 0 to 1 Mg at 2.38–2.48 Å
   O: 2 to 3 Nb at 1.90–2.41 Å, 0 to 2 Mg at 2.03–2.26 Å

D) P-1, 170.5 Å³ per formula unit, energy above the lowest 217.5 kJ/mol
   Mg: 2 O at 1.93 Å, 4 N at 2.22–2.35 Å
   Nb: 3 to 4 N at 1.83–2.40 Å, 2 to 3 O at 1.92–2.18 Å, 0 to 1 Nb at 2.86 Å
   N: 3 to 4 Nb at 1.83–2.40 Å, 1 Mg at 2.22–2.35 Å
   O: 2 to 3 Nb at 1.92–2.18 Å, 0 to 1 Mg at 1.93 Å

E) C2/m, 154.3 Å³ per formula unit, energy above the lowest 75.5 kJ/mol
   Mg: 2 N at 2.37 Å, 4 O at 2.39 Å
   Nb: 2 to 3 O at 1.93–2.12 Å, 3 to 4 N at 2.04–2.22 Å
   N: 3 to 4 Nb at 2.04–2.22 Å, 0 to 1 Mg at 2.37 Å
   O: 2 to 3 Nb at 1.93–2.12 Å, 0 to 2 Mg at 2.39 Å

F) Cm, 165.2 Å³ per formula unit, energy above the lowest 70.3 kJ/mol
   Mg: 2 O at 2.03–2.07 Å, 3 N at 2.08–2.11 Å
   Nb: 2 to 3 O at 1.80–2.28 Å, 3 to 4 N at 1.87–2.41 Å
   N: 3 to 4 Nb at 1.87–2.41 Å, 0 to 2 Mg at 2.08–2.11 Å
   O: 0 to 1 Mg at 2.03–2.07 Å, 2 to 3 Nb at 1.80–2.28 Å

## Polymorphs of MgNb4O10 (±2 kcal/mol)

a) P1, 178.7 Å³ per formula unit, relative energy 41.0 kcal/mol; a = 4.064 Å, b = 6.571 Å, c = 6.704 Å, α = 87.5 °, β = 90.0 °, γ = 87.7 °
   Mg: 6 O at 2.00–2.15 Å
   Nb: 6 O at 1.71–2.42 Å, 0 to 1 Nb at 2.76 Å
   O: 0 to 2 Mg at 2.00–2.15 Å, 1 to 4 Nb at 1.71–2.42 Å
b) Pm, 185.5 Å³ per formula unit, relative energy 31.7 kcal/mol; a = 6.677 Å, b = 3.933 Å, c = 7.079 Å, β = 93.4 °
   Mg: 5 O at 2.01–2.26 Å
   Nb: 6 O at 1.72–2.41 Å
   O: 1 to 4 Nb at 1.72–2.41 Å, 0 to 2 Mg at 2.01–2.26 Å
c) P-1, 182.4 Å³ per formula unit, relative energy 32.4 kcal/mol; a = 5.131 Å, b = 5.454 Å, c = 7.272 Å, α = 105.3 °, β = 110.4 °, γ = 91.5 °
   Mg: 6 O at 1.93–2.11 Å
   Nb: 6 O at 1.79–2.68 Å, 0 to 1 Nb at 2.76 Å
   O: 2 to 3 Nb at 1.79–2.68 Å, 0 to 1 Mg at 1.93–2.11 Å
d) P1, 174.8 Å³ per formula unit, relative energy 0.0 kcal/mol; a = 5.014 Å, b = 5.580 Å, c = 6.878 Å, α = 103.2 °, β = 110.5 °, γ = 90.2 °
   Mg: 6 O at 1.97–2.45 Å
   Nb: 6 O at 1.82–2.29 Å, 0 to 1 Nb at 2.70 Å
   O: 2 to 3 Nb at 1.82–2.29 Å, 0 to 1 Mg at 1.97–2.45 Å
e) Pm, 191.5 Å³ per formula unit, relative energy 23.2 kcal/mol; a = 6.502 Å, b = 3.964 Å, c = 7.432 Å, β = 91.6 °
   Mg: 6 O at 2.04–2.40 Å
   Nb: 6 O at 1.75–2.35 Å
   O: 1 to 4 Nb at 1.75–2.35 Å, 0 to 2 Mg at 2.04–2.40 Å

## Polymorphs of MgNb4S12 (±11 kJ/mol)

1) Pm, 308.2 Å³ per formula unit, energy above the lowest 0.0 kJ/mol; a = 6.735 Å, b = 4.904 Å, c = 9.331 Å, β = 90.5 °
   Mg: 6 S at 2.50–2.57 Å
   Nb: 8 S at 2.45–2.65 Å
   S: 0 to 2 S at 2.00–2.50 Å, 2 to 4 Nb at 2.45–2.65 Å, 0 to 1 Mg at 2.50–2.57 Å
2) P1, 307.3 Å³ per formula unit, energy above the lowest 13.9 kJ/mol; a = 4.905 Å, b = 6.744 Å, c = 9.290 Å, α = 89.5 °, β = 89.9 °, γ = 90.0 °
   Mg: 6 S at 2.48–2.59 Å
   Nb: 8 S at 2.44–2.66 Å
   S: 0 to 2 S at 2.02–2.47 Å, 2 to 4 Nb at 2.44–2.66 Å, 0 to 1 Mg at 2.48–2.59 Å

## Polymorphs of MgNbOF3 (±7 meV/atom)

1) Immm, 72.1 Å³ per formula unit, relative energy 64 meV/atom
   Mg: 4 F at 1.89–2.08 Å, 2 O at 2.21 Å
   Nb: 4 F at 2.05–2.21 Å, 2 O at 2.08 Å
   O: 2 Nb at 2.08 Å, 2 Mg at 2.21 Å
   F: 1 Mg at 1.89 Å, 1 Nb at 2.05 Å
   F: 2 Mg at 2.08 Å, 2 Nb at 2.21 Å

2) Cm, 81.0 Å³ per formula unit, relative energy 0 meV/atom
   Mg: 5 F at 1.95–2.12 Å, 1 O at 1.98 Å
   Nb: 2 O at 2.02 Å, 4 F at 2.09–2.28 Å
   O: 1 Mg at 1.98 Å, 2 Nb at 2.02 Å
   F: 2 Mg at 1.95 Å, 1 Nb at 2.28 Å
   F: 1 Mg at 2.06 Å, 2 Nb at 2.09–2.17 Å
   F: 2 Mg at 2.11 Å, 1 Nb at 2.13 Å

## Polymorphs of MgNbV3O10

A) P-4m2, 231.4 Å³ per formula unit, energy above the lowest 142 meV/atom; a = 6.594 Å, c = 5.321 Å
   Mg: 4 O at 2.01 Å
   Nb: 4 O at 1.85 Å
   V: 4 to 5 O at 1.60–2.07 Å
   O: 1 to 2 V at 1.60–2.07 Å, 0 to 1 Mg at 2.01 Å, 0 to 1 Nb at 1.85 Å
B) C2, 211.4 Å³ per formula unit, energy above the lowest 0 meV/atom; a = 9.383 Å, b = 9.433 Å, c = 4.798 Å, β = 95.4 °
   Mg: 6 O at 2.03–2.11 Å
   Nb: 4 O at 1.81–1.88 Å
   V: 4 to 5 O at 1.62–2.00 Å
   O: 1 to 2 V at 1.62–2.00 Å, 0 to 1 Mg at 2.03–2.11 Å, 0 to 1 Nb at 1.81–1.88 Å